Reaction energies between solids at 0 K (computed, machine-learned potential)

3 BeTe + 2 LaCl3 → 3 BeCl2 + La2Te3   0.93 ± 0.4 eV
3 AgBr + ScI3 → 3 AgI + ScBr3   -1.19 ± 0.07 eV

* * *

3 CaF2 + Y2Se3 → 3 CaSe + 2 YF3   -0.52 ± 0.4 eV
6 RbCl + Nd2Te3 → 3 Rb2Te + 2 NdCl3   3.67 ± 0.5 eV
3 SrSe + Ga2O3 → 3 SrO + Ga2Se3   3.52 ± 0.3 eV
BeI2 + CaF2 → BeF2 + CaI2   -1.34 ± 0.04 eV

* * *

3 Na2S + Sc2O3 -> 3 Na2O + Sc2S3   174 ± 7 kcal/mol
3 BeBr2 + 2 NdF3 -> 3 BeF2 + 2 NdBr3   -78 ± 3 kcal/mol
3 CaO + Ga2Te3 -> 3 CaTe + Ga2O3   -22 ± 8 kcal/mol

* * *

2 K3N + Gd2Te3 → 3 K2Te + 2 GdN   -307 ± 10 kcal/mol
2 CdTe + ZrSe2 → 2 CdSe + ZrTe2   14 ± 5 kcal/mol
3 K2O + Gd2Te3 → 3 K2Te + Gd2O3   -246 ± 10 kcal/mol
3 ZnSe + 2 GaBr3 → 3 ZnBr2 + Ga2Se3   -9 ± 10 kcal/mol
Cs2Te + BaCl2 → 2 CsCl + BaTe   -18 ± 4 kcal/mol
BaI2 + CdBr2 → BaBr2 + CdI2   -9 ± 1 kcal/mol
2 Na2S + HfI4 → 4 NaI + HfS2   -104 ± 6 kcal/mol
4 Na3N + 3 HfS2 → 6 Na2S + Hf3N4   -524 ± 20 kcal/mol